# Relaxed crystal structures (calculated, ±1.2 kcal/mol per atom)

NaCaAlF6
Space group P2_1/c (No. 14), 72 atoms in the conventional cell
Cell: a = 8.663 Å, b = 5.169 Å, c = 20.216 Å, β = 91.91 °
Na ×4 at 0.0267 0.2381 0.8181; neighbours 7 F at 2.20–2.82 Å
Na ×4 at 0.9559 0.7951 0.4370; neighbours 6 F at 2.17–2.38 Å
Ca ×4 at 0.3619 0.2405 0.1889; neighbours 7 F at 2.19–2.42 Å
Ca ×4 at 0.3652 0.1867 0.4362; neighbours 7 F at 2.24–2.47 Å
Al ×4 at 0.7448 0.2459 0.6801; neighbours 6 F at 1.75–1.84 Å
Al ×4 at 0.2554 0.8112 0.0724; neighbours 6 F at 1.76–1.81 Å
F ×4 at 0.2411 0.4797 0.3728; neighbours 1 Al at 1.78 Å, 1 Ca at 2.24 Å, 1 Na at 2.41 Å
F ×4 at 0.7453 0.5437 0.2287; neighbours 1 Al at 1.79 Å, 1 Ca at 2.19 Å, 1 Na at 2.49 Å
F ×4 at 0.6080 0.0936 0.2343; neighbours 1 Al at 1.84 Å, 2 Ca at 2.40 Å
F ×4 at 0.2670 0.4029 0.5212; neighbours 1 Al at 1.81 Å, 1 Ca at 2.24 Å, 1 Na at 2.37 Å
F ×4 at 0.9191 0.2799 0.9681; neighbours 1 Al at 1.76 Å, 2 Na at 2.17–2.31 Å
F ×4 at 0.9063 0.1402 0.2260; neighbours 1 Al at 1.75 Å, 2 Na at 2.20–2.23 Å
F ×4 at 0.3761 0.8651 0.5167; neighbours 1 Al at 1.81 Å, 2 Ca at 2.33–2.42 Å
F ×4 at 0.1579 0.4931 0.6323; neighbours 1 Al at 1.81 Å, 2 Na at 2.25–2.30 Å, 1 Ca at 2.40 Å
F ×4 at 0.1518 0.9452 0.3807; neighbours 1 Al at 1.83 Å, 2 Na at 2.21–2.32 Å, 1 Ca at 2.47 Å
F ×4 at 0.4331 0.8992 0.1160; neighbours 1 Al at 1.81 Å, 2 Ca at 2.34–2.39 Å
F ×4 at 0.7666 0.4666 0.8744; neighbours 1 Al at 1.81 Å, 1 Ca at 2.25 Å, 2 Na at 2.38–2.82 Å
F ×4 at 0.5714 0.1257 0.6357; neighbours 1 Al at 1.83 Å, 2 Ca at 2.25 Å
Volume 113.1 Å³ per formula unit, formation energy -801 kcal/mol

CoTe2O7
Space group P2_1/c (No. 14), 80 atoms in the conventional cell
Cell: a = 7.171 Å, b = 12.938 Å, c = 12.192 Å, β = 106.62 °
Co ×4 at 0.3237 0.6716 0.4129; neighbours 6 O at 2.00–2.36 Å
Co ×4 at 0.9795 0.7769 0.2173; neighbours 6 O at 1.96–2.54 Å
Te ×4 at 0.0839 0.8979 0.4719; neighbours 5 O at 1.80–2.08 Å
Te ×4 at 0.5381 0.0201 0.8161; neighbours 5 O at 1.81–1.99 Å
Te ×4 at 0.4617 0.7662 0.6856; neighbours 7 O at 1.81–2.42 Å
Te ×4 at 0.1483 0.1632 0.0474; neighbours 5 O at 1.79–2.05 Å
O ×4 at 0.1594 0.0068 0.5735; neighbours 2 Te at 1.85–2.08 Å
O ×4 at 0.9247 0.8074 0.5222; neighbours 2 Te at 1.86–2.05 Å, 1 Co at 2.54 Å
O ×4 at 0.0795 0.8991 0.3239; neighbours 1 Te at 1.80 Å, 1 Co at 2.04 Å
O ×4 at 0.3996 0.2936 0.6106; neighbours 2 Te at 1.83–2.42 Å, 1 Co at 2.13 Å
O ×4 at 0.0565 0.3828 0.4034; neighbours 1 Te at 1.79 Å, 1 Co at 1.97 Å
O ×4 at 0.9778 0.3141 0.6316; neighbours 1 Te at 1.83 Å, 2 Co at 2.08–2.13 Å
O ×4 at 0.6398 0.4784 0.6142; neighbours 1 Te at 1.81 Å, 1 Co at 2.00 Å
O ×4 at 0.4897 0.4195 0.7995; neighbours 2 Te at 1.89–2.01 Å
O ×4 at 0.2081 0.4741 0.6075; neighbours 2 Te at 1.89–1.92 Å
O ×4 at 0.5194 0.8722 0.2889; neighbours 2 Te at 1.86–2.16 Å
O ×4 at 0.2502 0.7159 0.2429; neighbours 1 Te at 1.86 Å, 2 Co at 2.04–2.07 Å
O ×4 at 0.3186 0.6803 0.0246; neighbours 2 Te at 1.91–2.06 Å, 1 Co at 2.36 Å
O ×4 at 0.7006 0.7448 0.1645; neighbours 1 Te at 1.81 Å, 1 Co at 1.96 Å
O ×4 at 0.3709 0.8568 0.0845; neighbours 2 Te at 1.99 Å, 1 Co at 2.05 Å
Volume 135.5 Å³ per formula unit, formation energy -210 kcal/mol

KAl3Fe2H2Si2O12
Space group P1 (No. 1), 22 atoms in the conventional cell
Cell: a = 5.301 Å, b = 5.317 Å, c = 10.227 Å, α = 95.72 °, β = 94.85 °, γ = 119.84 °
K ×1 at 0.0103 0.9931 0.0001; neighbours 8 O at 2.82–3.48 Å
Al ×1 at 0.8294 0.1733 0.4995; neighbours 6 O at 1.87–1.93 Å
Al ×1 at 0.2607 0.5854 0.7734; neighbours 4 O at 1.74–1.77 Å
Al ×1 at 0.7428 0.4027 0.2269; neighbours 4 O at 1.74–1.77 Å
Fe ×1 at 0.1645 0.8276 0.5013; neighbours 6 O at 2.08–2.15 Å
Fe ×1 at 0.4973 0.4999 0.4991; neighbours 6 O at 2.05–2.20 Å
Si ×1 at 0.6029 0.2551 0.7748; neighbours 4 O at 1.61–1.66 Å
Si ×1 at 0.4170 0.7488 0.2259; neighbours 4 O at 1.61–1.66 Å
H ×1 at 0.8986 0.9447 0.6935; neighbours 1 O at 0.96 Å
H ×1 at 0.0639 0.0867 0.3050; neighbours 1 O at 0.96 Å
O ×1 at 0.8632 0.9027 0.5981; neighbours 1 H at 0.96 Å, 1 Al at 1.91 Å, 2 Fe at 2.12 Å
O ×1 at 0.0966 0.1210 0.4005; neighbours 1 H at 0.96 Å, 1 Al at 1.92 Å, 2 Fe at 2.11–2.14 Å
O ×1 at 0.9379 0.3524 0.8326; neighbours 1 Si at 1.62 Å, 1 Al at 1.74 Å, 2 K at 2.83–3.48 Å
O ×1 at 0.3742 0.9534 0.8228; neighbours 1 Si at 1.61 Å, 1 Al at 1.74 Å, 1 K at 2.82 Å
O ×1 at 0.0767 0.6490 0.1807; neighbours 1 Si at 1.61 Å, 1 Al at 1.74 Å, 1 K at 2.84 Å
O ×1 at 0.6314 0.0390 0.1655; neighbours 1 Si at 1.62 Å, 1 Al at 1.74 Å, 2 K at 2.82–3.46 Å
O ×1 at 0.1755 0.5051 0.5979; neighbours 2 Al at 1.77–1.90 Å, 2 Fe at 2.06–2.08 Å
O ×1 at 0.5641 0.1979 0.6095; neighbours 1 Si at 1.66 Å, 1 Al at 1.92 Å, 2 Fe at 2.15–2.20 Å
O ×1 at 0.7871 0.4326 0.4020; neighbours 2 Al at 1.77–1.87 Å, 2 Fe at 2.05–2.12 Å
O ×1 at 0.4951 0.8321 0.3911; neighbours 1 Si at 1.66 Å, 1 Al at 1.93 Å, 2 Fe at 2.15–2.18 Å
O ×1 at 0.5374 0.5128 0.8223; neighbours 1 Si at 1.61 Å, 1 Al at 1.74 Å, 1 K at 2.84 Å
O ×1 at 0.4733 0.4848 0.1776; neighbours 1 Si at 1.61 Å, 1 Al at 1.74 Å, 1 K at 2.84 Å
Volume 245.8 Å³ per formula unit, formation energy -1365 kcal/mol